Crystal structures (calculated, ±0.03 eV/atom)

### TaO2F
Space group Ama2 (No. 40), 16 atoms in the conventional cell
Cell: a = 7.580 Å, b = 5.629 Å, c = 5.658 Å
Ta ×4; neighbours 4 O at 1.79–2.20 Å, 2 F at 1.99–2.02 Å
O ×4; neighbours 2 Ta at 1.92 Å
O ×4; neighbours 2 Ta at 1.79–2.20 Å
F ×4; neighbours 2 Ta at 1.99–2.02 Å
Volume 60.4 Å³ per formula unit, formation energy -3.062 eV/atom

### TaOF3
Space group Imm2 (No. 44), 10 atoms in the conventional cell
Cell: a = 4.028 Å, b = 8.165 Å, c = 3.908 Å
Ta ×2; neighbours 2 O at 1.78–2.13 Å, 4 F at 1.88–2.02 Å
O ×2; neighbours 2 Ta at 1.78–2.13 Å
F ×4; neighbours 1 Ta at 1.88 Å
F ×2; neighbours 2 Ta at 2.02 Å
Volume 64.3 Å³ per formula unit, formation energy -3.210 eV/atom

### TbOF
Space group P4/nmm (No. 129), 6 atoms in the conventional cell
Cell: a = 3.848 Å, c = 5.475 Å
Tb ×2; neighbours 4 O at 2.25 Å, 4 F at 2.48 Å
O ×2; neighbours 4 Tb at 2.25 Å
F ×2; neighbours 4 Tb at 2.48 Å
Volume 40.5 Å³ per formula unit, formation energy -4.150 eV/atom